Reactions of Fe2O3 with oxides of the pnictogens (computed, from a machine-learned potential, ±2 kcal/mol)

- P: reaction P2O5 + Fe2O3 ⟶ 2 FePO4, reaction energy per formula unit formed -26 kcal/mol, change in volume -1.7 %
- As: reaction As2O5 + Fe2O3 ⟶ 2 FeAsO4, reaction energy per formula unit formed -8 kcal/mol, change in volume 10.8 %
- Sb: reaction Sb2O5 + Fe2O3 ⟶ 2 FeSbO4, reaction energy per formula unit formed -14 kcal/mol, change in volume 1.7 %